Relaxed crystal structures (calculated, machine-learned potential, ±0.05 eV/atom)

### Y6RuI10
Space group P-1 (No. 2), 17 atoms in the conventional cell
Cell: a = 7.586 Å, b = 9.381 Å, c = 9.605 Å, α = 107.87 °, β = 97.29 °, γ = 105.02 °
Y ×2 at 0.1165 0.0415 0.7493; neighbours 5 I at 3.05–3.21 Å
Y ×2 at 0.9717 0.2723 0.0799; neighbours 5 I at 3.04–3.33 Å
Y ×2 at 0.6354 0.8661 0.8269; neighbours 5 I at 2.96–3.23 Å
Ru ×1 at 0.0000 0.0000 0.0000
I ×2 at 0.3590 0.4642 0.2781; neighbours 2 Y at 2.96–3.04 Å
I ×2 at 0.7274 0.9085 0.5307; neighbours 3 Y at 3.10–3.19 Å
I ×2 at 0.0891 0.3738 0.8191; neighbours 3 Y at 3.05–3.33 Å
I ×2 at 0.4458 0.8095 0.0918; neighbours 4 Y at 3.14–3.21 Å
I ×2 at 0.7963 0.2712 0.3563; neighbours 3 Y at 3.07–3.23 Å
Volume 612.3 Å³ per formula unit, formation energy -1.372 eV/atom

### Ga2FeP3O12
Space group C2 (No. 5), 36 atoms in the conventional cell
Cell: a = 8.578 Å, b = 4.872 Å, c = 11.090 Å, β = 90.46 °
Ga ×4 at 0.2297 0.7728 0.6646; neighbours 4 O at 1.81 Å
Fe ×2 at 0.0000 0.4477 0.0000; neighbours 4 O at 1.85–1.87 Å
P ×2 at 0.0000 0.4545 0.5000; neighbours 4 O at 1.53 Å
P ×4 at 0.2260 0.7730 0.1701; neighbours 4 O at 1.53 Å
O ×4 at 0.0477 0.6362 0.6065; neighbours 1 P at 1.53 Å, 1 Ga at 1.81 Å
O ×4 at 0.2920 0.6201 0.2797; neighbours 1 P at 1.53 Å, 1 Ga at 1.81 Å
O ×4 at 0.1617 0.2446 0.9356; neighbours 1 P at 1.53 Å, 1 Fe at 1.85 Å
O ×4 at 0.3660 0.7692 0.5395; neighbours 1 P at 1.53 Å, 1 Ga at 1.82 Å
O ×4 at 0.2041 0.0741 0.2056; neighbours 1 P at 1.53 Å, 1 Ga at 1.82 Å
O ×4 at 0.4322 0.1589 0.8693; neighbours 1 P at 1.53 Å, 1 Fe at 1.87 Å
Volume 231.7 Å³ per formula unit, formation energy -2.382 eV/atom

### Mg6YNbO8
Space group P4/mmm (No. 123), 16 atoms in the conventional cell
Cell: a = 4.359 Å, c = 8.734 Å
Y ×1 at 0.5000 0.5000 0.0000; neighbours 6 O at 2.18–2.31 Å
Mg ×1 at 0.5000 0.5000 0.5000; neighbours 6 O at 2.05–2.18 Å
Mg ×1 at 0.0000 0.0000 0.5000; neighbours 6 O at 2.03–2.18 Å
Mg ×4 at 0.5000 0.0000 0.2635; neighbours 6 O at 2.07–2.30 Å
Nb ×1 at 0.0000 0.0000 0.0000; neighbours 6 O at 2.18–2.34 Å
O ×2 at 0.5000 0.5000 0.2650; neighbours 5 Mg at 2.05–2.18 Å, 1 Y at 2.31 Å
O ×2 at 0.0000 0.0000 0.2677; neighbours 5 Mg at 2.03–2.18 Å, 1 Nb at 2.34 Å
O ×2 at 0.5000 0.0000 0.0000; neighbours 2 Y at 2.18 Å, 2 Nb at 2.18 Å, 2 Mg at 2.30 Å
O ×2 at 0.5000 0.0000 0.5000; neighbours 6 Mg at 2.07–2.18 Å
Volume 166.0 Å³ per formula unit, formation energy -2.745 eV/atom

### KPrSiSe4
Space group P2_1 (No. 4), 14 atoms in the conventional cell
Cell: a = 6.718 Å, b = 6.914 Å, c = 8.872 Å, β = 108.15 °
K ×2 at 0.2349 0.2935 0.4354; neighbours 8 Se at 3.31–3.76 Å
Pr ×2 at 0.2698 0.3052 0.9480; neighbours 7 Se at 2.97–3.15 Å
Si ×2 at 0.2853 0.7732 0.1844; neighbours 4 Se at 2.23–2.27 Å
Se ×2 at 0.4723 0.0337 0.7658; neighbours 1 Si at 2.27 Å, 2 Pr at 3.03–3.06 Å, 2 K at 3.38–3.46 Å
Se ×2 at 0.9104 0.2714 0.6530; neighbours 1 Si at 2.23 Å, 1 Pr at 2.97 Å, 3 K at 3.34–3.76 Å
Se ×2 at 0.5130 0.5423 0.7800; neighbours 1 Si at 2.27 Å, 2 Pr at 3.01 Å, 2 K at 3.40–3.50 Å
Se ×2 at 0.9106 0.2288 0.0722; neighbours 1 Si at 2.27 Å, 2 Pr at 3.00–3.15 Å, 1 K at 3.31 Å
Volume 195.8 Å³ per formula unit, formation energy -1.443 eV/atom

### YCo3Ni2
Space group P6/mmm (No. 191), 6 atoms in the conventional cell
Cell: a = 4.845 Å, c = 4.025 Å
Y ×1 at 0.0000 0.0000 0.0000; neighbours 6 Ni at 2.80 Å, 12 Co at 3.15 Å, 2 Y at 4.03 Å
Co ×3 at 0.5000 0.0000 0.5000; neighbours 4 Co at 2.42 Å, 4 Ni at 2.45 Å, 4 Y at 3.15 Å
Ni ×2 at 0.3333 0.6667 0.0000; neighbours 6 Co at 2.45 Å, 3 Y at 2.80 Å, 3 Ni at 2.80 Å
Volume 81.8 Å³ per formula unit, formation energy -0.191 eV/atom

### TiTc2Ge
Space group Fm-3m (No. 225), 16 atoms in the conventional cell
Cell: a = 6.106 Å
Ti ×4 at 0.0000 0.0000 0.0000; neighbours 8 Tc at 2.64 Å, 6 Ge at 3.05 Å
Tc ×8 at 0.7500 0.2500 0.2500; neighbours 4 Ge at 2.64 Å, 4 Ti at 2.64 Å, 6 Tc at 3.05 Å
Ge ×4 at 0.0000 0.5000 0.0000; neighbours 8 Tc at 2.64 Å, 6 Ti at 3.05 Å
Volume 56.9 Å³ per formula unit, formation energy -0.423 eV/atom

### Ba4Cu6GdYO14
Space group Pmmm (No. 47), 26 atoms in the conventional cell
Cell: a = 3.811 Å, b = 3.867 Å, c = 23.256 Å
Ba ×2 at 0.0000 0.0000 0.3408; neighbours 10 O at 2.73–2.98 Å
Ba ×2 at 0.0000 0.0000 0.8423; neighbours 10 O at 2.73–2.97 Å
Gd ×1 at 0.0000 0.0000 0.5000; neighbours 8 O at 2.39–2.41 Å
Y ×1 at 0.0000 0.0000 0.0000; neighbours 8 O at 2.37–2.39 Å
Cu ×2 at 0.5000 0.5000 0.2496; neighbours 4 O at 1.84–1.93 Å
Cu ×2 at 0.5000 0.5000 0.4264; neighbours 5 O at 1.92–2.27 Å
Cu ×2 at 0.5000 0.5000 0.9280; neighbours 5 O at 1.92–2.28 Å
O ×2 at 0.5000 0.5000 0.3290; neighbours 2 Cu at 1.85–2.27 Å, 4 Ba at 2.73 Å
O ×2 at 0.5000 0.5000 0.8297; neighbours 2 Cu at 1.84–2.28 Å, 4 Ba at 2.73 Å
O ×2 at 0.5000 0.0000 0.4379; neighbours 2 Cu at 1.95 Å, 2 Gd at 2.39 Å, 2 Ba at 2.95 Å
O ×2 at 0.5000 0.0000 0.9391; neighbours 2 Cu at 1.95 Å, 2 Y at 2.37 Å, 2 Ba at 2.95 Å
O ×2 at 0.5000 0.0000 0.2496; neighbours 2 Cu at 1.93 Å, 4 Ba at 2.85 Å
O ×2 at 0.0000 0.5000 0.4381; neighbours 2 Cu at 1.92 Å, 2 Gd at 2.41 Å, 2 Ba at 2.98 Å
O ×2 at 0.0000 0.5000 0.9392; neighbours 2 Cu at 1.92 Å, 2 Y at 2.39 Å, 2 Ba at 2.97 Å
Volume 342.7 Å³ per formula unit, formation energy -2.100 eV/atom

### LiNiPO4
Space group Pna2_1 (No. 33), 28 atoms in the conventional cell
Cell: a = 7.704 Å, b = 8.024 Å, c = 4.967 Å
Li ×4 at 0.4746 0.6565 0.4974; neighbours 4 O at 1.92–2.25 Å
Ni ×4 at 0.6597 0.0720 0.4452; neighbours 5 O at 1.97–2.09 Å
P ×4 at 0.2572 0.5467 0.9795; neighbours 4 O at 1.53–1.56 Å
O ×4 at 0.3737 0.5152 0.2263; neighbours 1 P at 1.54 Å, 2 Li at 1.92–2.13 Å, 1 Ni at 2.09 Å
O ×4 at 0.7331 0.6081 0.3003; neighbours 1 P at 1.53 Å, 1 Ni at 1.97 Å, 1 Li at 2.25 Å
O ×4 at 0.0739 0.5604 0.1109; neighbours 1 P at 1.56 Å, 2 Ni at 1.98–2.08 Å
O ×4 at 0.3073 0.6984 0.8101; neighbours 1 P at 1.53 Å, 1 Ni at 1.98 Å, 1 Li at 2.05 Å
Volume 76.8 Å³ per formula unit, formation energy -2.198 eV/atom

Relaxed crystal structure

### Y2RuIn
Space group Fm-3m (No. 225), 16 atoms in the conventional cell
Cell: a = 7.107 Å
Y ×8 at 0.7500 0.2500 0.7500; neighbours 4 In at 3.08 Å, 4 Ru at 3.08 Å, 6 Y at 3.55 Å
In ×4 at 0.0000 0.0000 0.5000; neighbours 8 Y at 3.08 Å, 6 Ru at 3.55 Å
Ru ×4 at 0.5000 0.5000 0.0000; neighbours 8 Y at 3.08 Å, 6 In at 3.55 Å
Volume 89.7 Å³ per formula unit, formation energy -0.384 eV/atom
Same arrangement of atoms: Zr2TcPd, MgLu2Os, NiCuAl2, Rh2CuSi

K2GRuF6 in I4/mmm (No. 139): G = Li, Na and Rb (±0.03 eV/atom)

| compound | a (Å) | c (Å) | volume per formula unit (Å³) | G–F distance (Å) | energy of formation (eV/atom) |
| --- | --- | --- | --- | --- | --- |
| K2LiRuF6 | 5.629 | 8.106 | 128.4 | 2.01 | -2.622 |
| K2NaRuF6 | 5.857 | 8.418 | 144.4 | 2.18 | -2.587 |
| K2RbRuF6 | 6.377 | 9.141 | 185.8 | 2.55 | -2.475 |

Crystal structures of K3NaRu2O8 (±7 meV/atom)

a) P-3m1, 229.0 Å³ per formula unit, relative energy 6 meV/atom; a = 5.891 Å, c = 7.617 Å
   K (0.667, 0.333, 0.355): 10 O at 2.54–3.08 Å
   K (0.000, 0.000, 0.000): 12 O at 2.90–3.41 Å
   Na (0.000, 0.000, 0.500): 6 O at 2.33 Å
   Ru (0.667, 0.333, 0.792): 4 O at 1.74–1.78 Å
   O (0.174, 0.348, 0.302): 1 Ru at 1.78 Å, 1 Na at 2.33 Å, 4 K at 2.90–3.08 Å
   O (0.667, 0.333, 0.021): 1 Ru at 1.74 Å, 4 K at 2.54–3.41 Å

b) C2/c, 228.0 Å³ per formula unit, relative energy 0 meV/atom; a = 10.191 Å, b = 5.933 Å, c = 15.089 Å, β = 91.4 °
   K (0.671, 0.969, 0.919): 9 O at 2.58–3.18 Å
   K (0.500, 0.431, 0.750): 10 O at 2.70–3.34 Å
   Na (0.500, 0.500, 0.500): 6 O at 2.34–2.41 Å
   Ru (0.336, 0.974, 0.857): 4 O at 1.75–1.79 Å
   O (0.418, 0.805, 0.417): 1 Ru at 1.79 Å, 1 Na at 2.34 Å, 4 K at 2.82–3.02 Å
   O (0.434, 0.268, 0.376): 1 Ru at 1.77 Å, 1 Na at 2.41 Å, 3 K at 2.70–3.18 Å
   O (0.186, 0.050, 0.413): 1 Ru at 1.78 Å, 1 Na at 2.34 Å, 4 K at 2.86–3.08 Å
   O (0.317, 0.068, 0.747): 1 Ru at 1.75 Å, 3 K at 2.58–3.34 Å

Crystal structures of K3RuF6

A) I4/mmm, 171.6 Å³ per formula unit, relative energy 0 meV/atom
   K: 12 F at 3.11–3.14 Å
   K: 6 F at 2.43 Å
   Ru: 6 F at 1.96–2.02 Å
   F: 1 Ru at 2.02 Å, 5 K at 2.44–3.11 Å
   F: 1 Ru at 1.96 Å, 5 K at 2.43–3.14 Å

B) C2/m, 258.7 Å³ per formula unit, relative energy 50 meV/atom
   K: 6 F at 2.61–2.80 Å
   K: 6 F at 2.61–2.77 Å
   Ru: 6 F at 1.99 Å
   F: 1 Ru at 2.00 Å, 3 K at 2.61–2.77 Å
   F: 1 Ru at 1.99 Å, 3 K at 2.61–2.80 Å

C) R-3m, 260.3 Å³ per formula unit, relative energy 50 meV/atom
   K: 6 F at 2.61–2.79 Å
   Ru: 6 F at 2.00 Å
   F: 1 Ru at 2.00 Å, 3 K at 2.61–2.79 Å

K2RuNQ5O in Pnma (No. 62): Q = Cl, Br and I (±0.03 eV per atom)

| compound | a (Å) | b (Å) | c (Å) | volume per formula unit (Å³) | Q–Ru distance (Å) | formation energy from the elements (eV per formula unit) |
| --- | --- | --- | --- | --- | --- | --- |
| K2RuNCl5O | 12.972 | 10.283 | 6.812 | 227.2 | 2.36 | -12.85 |
| K2RuNBr5O | 13.611 | 10.726 | 7.165 | 261.5 | 2.51 | -10.35 |
| K2RuNI5O | 14.575 | 11.425 | 7.663 | 319.0 | 2.71 | -7.90 |

Crystal structures of K3Ru (±3 kJ/mol)

A) I4/mmm, 157.8 Å³ per formula unit, relative energy 0.2 kJ/mol; a = 5.987 Å, c = 8.807 Å
   K (0.500, 0.000, 0.750): 4 Ru at 3.72 Å, 10 K at 3.72–4.40 Å
   K (0.000, 0.000, 0.500): 8 K at 3.72 Å, 4 Ru at 4.23 Å
   Ru (0.500, 0.500, 0.500): 12 K at 3.72–4.23 Å

B) Immm, 158.0 Å³ per formula unit, relative energy 0.0 kJ/mol; a = 6.053 Å, b = 6.077 Å, c = 8.588 Å
   K (0.000, 0.500, 0.751): 4 Ru at 3.71–3.72 Å, 10 K at 3.72–4.31 Å
   K (0.500, 0.500, 0.500): 8 K at 3.72 Å, 6 Ru at 4.29 Å
   Ru (0.500, 0.500, 0.000): 14 K at 3.71–4.29 Å

Relaxed crystal structures (±3 kJ/mol per atom)

La3Ru3O11
Space group Pn-3 (No. 201), 68 atoms in the conventional cell, origin choice 2
Cell: a = 9.429 Å
La ×8 at 0.3870 0.1130 0.3870; neighbours 9 O at 2.33–2.85 Å
La ×4 at 0.0000 0.5000 0.0000; neighbours 8 O at 2.36–2.54 Å
Ru ×12 at 0.4087 0.7500 0.2500; neighbours 6 O at 1.94–1.99 Å
O ×24 at 0.5835 0.2536 0.9611; neighbours 2 Ru at 1.99 Å, 2 La at 2.54–2.66 Å
O ×8 at 0.1443 0.3557 0.1443; neighbours 4 La at 2.33–2.36 Å
O ×12 at 0.1184 0.7500 0.7500; neighbours 2 Ru at 1.94 Å, 2 La at 2.85 Å
Volume 209.5 Å³ per formula unit, formation energy -3728 kJ/mol
Same arrangement of atoms: Bi3Pt3O11, La3Ir3O11

K2LiInCl6
Space group Fm-3m (No. 225), 40 atoms in the conventional cell
Cell: a = 9.952 Å
K ×8 at 0.2500 0.2500 0.2500; neighbours 12 Cl at 3.52 Å
Li ×4 at 0.0000 0.0000 0.0000; neighbours 6 Cl at 2.49 Å
In ×4 at 0.0000 0.0000 0.5000; neighbours 6 Cl at 2.48 Å
Cl ×24 at 0.7494 0.0000 0.0000; neighbours 1 In at 2.48 Å, 1 Li at 2.49 Å, 4 K at 3.52 Å
Volume 246.4 Å³ per formula unit, formation energy -1828 kJ/mol
Same arrangement of atoms: Cs2AgGaBr6, K2AgGaBr6, Rb2CuLaCl6, Rb2AgDyCl6

Fe2O3F
Space group Amm2 (No. 38), 60 atoms in the conventional cell
Cell: a = 14.551 Å, b = 6.270 Å, c = 6.707 Å
Fe ×4 at 0.1983 0.5000 0.4995; neighbours 4 O at 1.89–1.92 Å, 2 F at 2.00–2.02 Å
Fe ×4 at 0.4010 0.5000 0.4982; neighbours 4 O at 1.88–1.92 Å, 2 F at 2.00 Å
Fe ×2 at 0.0000 0.5000 0.4821; neighbours 4 O at 1.87–1.96 Å, 2 F at 2.03 Å
Fe ×4 at 0.2998 0.5000 0.9639; neighbours 5 O at 1.92–1.96 Å, 1 F at 2.21 Å
Fe ×2 at 0.5000 0.5000 0.0280; neighbours 5 O at 1.87–1.94 Å, 1 F at 2.17 Å
Fe ×4 at 0.9000 0.5000 0.0259; neighbours 5 O at 1.85–1.92 Å, 1 F at 2.18 Å
O ×2 at 0.5000 0.5000 0.3171; neighbours 3 Fe at 1.88–1.94 Å
O ×4 at 0.8984 0.5000 0.3121; neighbours 3 Fe at 1.87–1.92 Å
O ×8 at 0.1955 0.3062 0.9989; neighbours 3 Fe at 1.85–1.96 Å
O ×8 at 0.4036 0.3060 0.0019; neighbours 3 Fe at 1.87–1.96 Å
O ×4 at 0.0000 0.3114 0.0108; neighbours 3 Fe at 1.88–1.96 Å
O ×4 at 0.2999 0.5000 0.6777; neighbours 3 Fe at 1.90–1.92 Å
F ×4 at 0.2998 0.5000 0.2935; neighbours 3 Fe at 2.01–2.21 Å
F ×2 at 0.5000 0.5000 0.7048; neighbours 3 Fe at 2.00–2.17 Å
F ×4 at 0.0967 0.5000 0.7011; neighbours 3 Fe at 2.00–2.18 Å
Volume 61.2 Å³ per formula unit, formation energy -954 kJ/mol

Crystal structures of Ba2LaRuO6 (±7 meV/atom)

a) C2/m, 154.5 Å³ per formula unit, energy above the lowest 0 meV/atom; a = 10.398 Å, b = 5.995 Å, c = 6.069 Å, β = 125.3 °
   Ba (0.248, 0.000, 0.745): 12 O at 2.74–3.35 Å
   La (0.500, 0.500, 0.000): 6 O at 2.34 Å
   Ru (0.000, 0.500, 0.500): 6 O at 1.95 Å
   O (0.226, 0.500, 0.780): 1 Ru at 1.95 Å, 1 La at 2.34 Å, 4 Ba at 2.74–3.35 Å
   O (0.529, 0.771, 0.304): 1 Ru at 1.95 Å, 1 La at 2.34 Å, 4 Ba at 2.82–3.24 Å
b) R-3, 154.5 Å³ per formula unit, energy above the lowest 0 meV/atom; a = 6.055 Å, c = 14.598 Å
   Ba (0.333, 0.667, 0.919): 12 O at 2.76–3.31 Å
   La (0.667, 0.333, 0.333): 6 O at 2.34 Å
   Ru (0.333, 0.667, 0.167): 6 O at 1.95 Å
   O (0.634, 0.772, 0.090): 1 Ru at 1.95 Å, 1 La at 2.34 Å, 4 Ba at 2.76–3.31 Å

Crystal structures of Sr2Mg2La4RuO12 (±3 kcal/mol)

a) P4/nmm, 280.7 Å³ per formula unit, relative energy 0.0 kcal/mol; a = 3.855 Å, c = 37.770 Å
   Sr: 9 O at 2.34–2.74 Å
   La: 9 O at 2.34–2.77 Å
   Mg: 6 O at 1.93–2.23 Å
   Ru: 6 O at 1.93–2.08 Å
   O: 0 to 2 Mg at 1.93–2.23 Å, 0 to 5 La at 2.34–2.77 Å, 0 to 5 Sr at 2.34–2.74 Å, 0 to 2 Ru at 1.93–2.08 Å

b) I4/mmm, 280.1 Å³ per formula unit, relative energy 3.9 kcal/mol; a = 3.850 Å, c = 37.789 Å
   Sr: 9 O at 2.33–2.73 Å
   La: 9 O at 2.35–2.77 Å
   Mg: 6 O at 1.93–2.23 Å
   Ru: 6 O at 1.93–2.08 Å
   O: 0 to 2 Mg at 1.93–2.23 Å, 0 to 5 La at 2.35–2.77 Å, 0 to 2 Ru at 1.93–2.08 Å, 0 to 4 Sr at 2.33–2.73 Å